Crystal structures (calculated, from a machine-learned potential, ±0.05 eV/atom)

YH2
Space group Fm-3m (No. 225), 12 atoms in the conventional cell
Cell: a = 5.156 Å
Y ×4; neighbours 8 H at 2.23 Å
H ×8; neighbours 4 Y at 2.23 Å
Volume 34.3 Å³ per formula unit, formation energy -0.786 eV/atom

---

K6Sb14Se6O25
Space group P1 (No. 1), 51 atoms in the conventional cell
Cell: a = 5.570 Å, b = 14.431 Å, c = 14.510 Å, α = 60.77 °, β = 89.83 °, γ = 89.79 °
K ×1; neighbours 9 O at 2.78–3.38 Å, 1 Se at 3.46 Å
K ×1; neighbours 10 O at 2.83–3.49 Å, 1 Se at 3.69 Å
K ×1; neighbours 10 O at 2.75–3.50 Å, 1 Se at 3.44 Å
K ×1; neighbours 8 O at 2.75–3.08 Å, 1 Se at 3.43 Å
K ×1; neighbours 8 O at 2.72–3.38 Å, 1 Se at 3.43 Å
K ×1; neighbours 9 O at 2.73–3.10 Å, 1 Se at 3.41 Å
Sb ×1; neighbours 3 O at 1.95–1.97 Å
Sb ×1; neighbours 3 O at 1.95 Å
Sb ×1; neighbours 3 O at 1.95–1.97 Å
Sb ×1; neighbours 3 O at 1.95–1.97 Å
Sb ×1; neighbours 3 O at 1.95–1.97 Å
Sb ×1; neighbours 3 O at 1.95–1.97 Å
Sb ×1; neighbours 3 O at 1.97 Å
Sb ×1; neighbours 3 O at 1.96–1.98 Å
Sb ×1; neighbours 3 O at 1.97–1.99 Å
Sb ×1; neighbours 3 O at 1.97 Å
Sb ×1; neighbours 3 O at 1.96–1.99 Å
Sb ×1; neighbours 3 O at 1.97–1.99 Å
Sb ×1; neighbours 3 Se at 2.51 Å
Sb ×1; neighbours 3 Se at 2.51 Å
Se ×1; neighbours 1 Sb at 2.51 Å, 1 K at 3.46 Å
Se ×1; neighbours 1 Sb at 2.51 Å, 1 K at 3.69 Å
Se ×1; neighbours 1 Sb at 2.52 Å, 1 K at 3.44 Å
Se ×1; neighbours 1 Sb at 2.51 Å, 1 K at 3.43 Å
Se ×1; neighbours 1 Sb at 2.52 Å, 1 K at 3.43 Å
Se ×1; neighbours 1 Sb at 2.52 Å, 1 K at 3.41 Å
O ×1; neighbours 2 Sb at 1.96–1.98 Å, 2 K at 2.82–3.10 Å
O ×1; neighbours 2 Sb at 1.95–1.98 Å, 2 K at 2.90–3.08 Å
O ×1; neighbours 2 Sb at 1.96–1.99 Å, 2 K at 2.87–3.04 Å
O ×1; neighbours 2 Sb at 1.96–1.98 Å, 2 K at 2.82–3.13 Å
O ×1; neighbours 2 Sb at 1.95–1.99 Å, 2 K at 2.92–3.08 Å
O ×1; neighbours 2 Sb at 1.96–1.98 Å, 2 K at 2.88–3.23 Å
O ×1; neighbours 2 Sb at 1.97 Å, 2 K at 2.76–2.82 Å
O ×1; neighbours 2 Sb at 1.97 Å, 2 K at 2.73–2.86 Å
O ×1; neighbours 2 Sb at 1.96 Å, 2 K at 2.75–2.78 Å
O ×1; neighbours 2 Sb at 1.95–1.99 Å, 2 K at 2.80–2.97 Å
O ×1; neighbours 2 Sb at 1.95–1.98 Å, 2 K at 2.84–2.94 Å
O ×1; neighbours 2 Sb at 1.95–1.98 Å, 2 K at 2.79–2.88 Å
O ×1; neighbours 2 Sb at 1.96 Å, 2 K at 2.77–2.83 Å
O ×1; neighbours 2 Sb at 1.97 Å, 2 K at 2.77–2.79 Å
O ×1; neighbours 2 Sb at 1.96 Å, 2 K at 2.76–2.78 Å
O ×1; neighbours 2 Sb at 1.96–1.99 Å, 2 K at 2.83 Å
O ×1; neighbours 2 Sb at 1.95–1.98 Å, 2 K at 2.88–2.96 Å
O ×1; neighbours 2 Sb at 1.95–1.98 Å, 2 K at 2.79–2.90 Å
O ×1; neighbours 1 O at 1.21 Å, 2 K at 2.86 Å
O ×1; neighbours 1 O at 1.34 Å, 3 K at 2.75–2.99 Å
O ×1; neighbours 1 O at 1.22 Å, 2 K at 2.72–2.88 Å
O ×1; neighbours 1 O at 1.22 Å, 2 K at 2.77–2.83 Å
O ×1; neighbours 1 O at 1.21 Å, 2 K at 2.84–2.90 Å
O ×1; neighbours 1 O at 1.35 Å, 3 K at 2.83–2.97 Å
O ×1; neighbours 2 O at 1.34 Å, 4 K at 3.38–3.50 Å
Volume 1018.0 Å³ per formula unit, formation energy -1.189 eV/atom

---

HoFe3
Space group R-3m (No. 166), 36 atoms in the conventional cell
Cell: a = 5.098 Å, c = 24.333 Å
Ho ×3; neighbours 18 Fe at 2.94–3.23 Å, 2 Ho at 3.45 Å
Ho ×6; neighbours 12 Fe at 2.94–3.06 Å, 4 Ho at 3.18–3.45 Å
Fe ×3; neighbours 6 Fe at 2.54 Å, 6 Ho at 3.01 Å
Fe ×6; neighbours 9 Fe at 2.46–2.94 Å, 3 Ho at 2.94 Å
Fe ×18; neighbours 7 Fe at 2.46–2.55 Å, 5 Ho at 2.94–3.23 Å
Volume 60.9 Å³ per formula unit, formation energy -0.056 eV/atom

---

Dy3C4
Space group P4/mnc (No. 128), 70 atoms in the conventional cell
Cell: a = 8.051 Å, c = 15.874 Å
Dy ×16; neighbours 8 C at 2.34–3.27 Å, 11 Dy at 3.40–4.68 Å
Dy ×8; neighbours 7 C at 2.47–2.74 Å, 12 Dy at 3.46–3.92 Å
Dy ×2; neighbours 6 C at 2.50–2.60 Å, 12 Dy at 3.40–3.63 Å
Dy ×4; neighbours 10 C at 2.34–3.22 Å, 12 Dy at 3.59–3.92 Å
C ×16; neighbours 1 C at 1.34 Å, 6 Dy at 2.57–3.27 Å
C ×8; neighbours 6 Dy at 2.34–2.60 Å
C ×4; neighbours 1 C at 1.30 Å, 5 Dy at 2.34–2.62 Å
C ×8; neighbours 2 C at 1.34 Å, 6 Dy at 2.64–3.22 Å
C ×4; neighbours 6 Dy at 2.45–2.50 Å
Volume 102.9 Å³ per formula unit, formation energy -0.461 eV/atom

---

Ca3SiS2O25
Space group P2_1 (No. 4), 62 atoms in the conventional cell
Cell: a = 9.762 Å, b = 9.438 Å, c = 9.815 Å, β = 118.79 °
Ca ×2; neighbours 9 O at 2.35–3.00 Å
Ca ×2; neighbours 9 O at 2.33–2.85 Å
Ca ×2; neighbours 8 O at 2.25–3.05 Å
Si ×2; neighbours 6 O at 1.71–1.84 Å
S ×2; neighbours 4 O at 1.44–1.63 Å
S ×2; neighbours 4 O at 1.44–1.61 Å
O ×2; neighbours 1 O at 1.43 Å, 1 Si at 1.79 Å, 2 Ca at 2.40–2.85 Å
O ×2; neighbours 1 O at 1.32 Å, 1 Si at 1.84 Å, 1 Ca at 2.46 Å
O ×2; neighbours 1 O at 1.50 Å, 1 Si at 1.73 Å, 2 Ca at 2.34–2.56 Å
O ×2; neighbours 1 O at 1.44 Å, 1 Si at 1.80 Å, 1 Ca at 2.36 Å
O ×2; neighbours 1 O at 1.49 Å, 1 Si at 1.71 Å, 2 Ca at 2.33–2.41 Å
O ×2; neighbours 1 O at 1.32 Å, 1 Si at 1.80 Å, 1 Ca at 2.69 Å
O ×2; neighbours 1 O at 1.32 Å, 1 Ca at 2.60 Å
O ×2; neighbours 2 O at 1.40–1.44 Å, 1 Ca at 3.05 Å
O ×2; neighbours 1 O at 1.49 Å, 3 Ca at 2.35–2.77 Å
O ×2; neighbours 1 O at 1.20 Å, 1 Ca at 3.00 Å
O ×2; neighbours 1 O at 1.20 Å, 1 Ca at 2.72 Å
O ×2; neighbours 1 O at 1.20 Å
O ×2; neighbours 1 O at 1.20 Å
O ×2; neighbours 1 O at 1.20 Å, 1 Ca at 2.59 Å
O ×2; neighbours 1 O at 1.20 Å
O ×2; neighbours 1 O at 1.32 Å, 1 Ca at 2.52 Å
O ×2; neighbours 1 O at 1.50 Å, 2 Ca at 2.25–2.36 Å
O ×2; neighbours 2 O at 1.40–1.43 Å
O ×2; neighbours 2 S at 1.61–1.63 Å
O ×2; neighbours 1 S at 1.44 Å, 1 Ca at 2.47 Å
O ×2; neighbours 1 S at 1.44 Å, 1 Ca at 2.42 Å
O ×2; neighbours 1 S at 1.45 Å, 1 Ca at 2.40 Å
O ×2; neighbours 1 S at 1.44 Å, 1 Ca at 2.51 Å
O ×2; neighbours 1 S at 1.44 Å, 1 Ca at 2.45 Å
O ×2; neighbours 1 S at 1.44 Å, 1 Ca at 2.38 Å
Volume 396.2 Å³ per formula unit, formation energy -1.198 eV/atom

---

Cs2NaC6N9
Space group P6_3/m (No. 176), 36 atoms in the conventional cell
Cell: a = 6.914 Å, c = 14.443 Å
Cs ×4; neighbours 12 N at 3.23–3.70 Å
Na ×2; neighbours 6 N at 2.44 Å
C ×12; neighbours 2 N at 1.17–1.31 Å
N ×12; neighbours 1 C at 1.17 Å, 1 Na at 2.44 Å, 3 Cs at 3.23–3.70 Å
N ×6; neighbours 2 C at 1.31 Å, 2 Cs at 3.58 Å
Volume 298.9 Å³ per formula unit, formation energy -0.068 eV/atom